## Crystal structures (computed, machine-learned potential, ±5 kJ/mol per atom)

### Nb5Ge3
Space group P6_3/mcm (No. 193), 16 atoms in the conventional cell
Cell: a = 7.646 Å, c = 5.284 Å
Nb ×6 at 0.7532 0.7532 0.2500; neighbours 5 Ge at 2.63–2.87 Å, 10 Nb at 3.22–3.27 Å
Nb ×4 at 0.6667 0.3333 0.5000; neighbours 8 Nb at 2.64–3.22 Å, 6 Ge at 2.70 Å
Ge ×6 at 0.0000 0.6073 0.2500; neighbours 9 Nb at 2.63–2.87 Å
Volume 133.7 Å³ per formula unit, formation energy -402 kJ/mol
Same arrangement of atoms: Dy5Sb3, Tm5Tl3, Pr5Pb3, Tb5Tl3

### Nb5Ge3
Space group I4/mcm (No. 140), 32 atoms in the conventional cell
Cell: a = 6.655 Å, c = 11.977 Å
Nb ×4 at 0.0000 0.0000 0.0000; neighbours 6 Ge at 2.59–2.99 Å, 8 Nb at 3.09 Å
Nb ×16 at 0.1627 0.6627 0.3480; neighbours 5 Ge at 2.64–2.75 Å, 11 Nb at 2.86–3.64 Å
Ge ×4 at 0.5000 0.5000 0.2500; neighbours 10 Nb at 2.75–2.99 Å
Ge ×8 at 0.3651 0.8651 0.5000; neighbours 1 Ge at 2.54 Å, 8 Nb at 2.59–2.70 Å
Volume 132.6 Å³ per formula unit, formation energy -457 kJ/mol
Same arrangement of atoms: Ce5Si3, Ta5Ga3, Nd5Si3, Dy5Ga3

### Nb5Ge3
Space group I4/mcm (No. 140), 32 atoms in the conventional cell
Cell: a = 10.146 Å, c = 5.119 Å
Nb ×16 at 0.7777 0.9245 0.5000; neighbours 6 Ge at 2.69–2.95 Å, 9 Nb at 2.90–3.37 Å
Nb ×4 at 0.5000 0.0000 0.2500; neighbours 10 Nb at 2.56–3.19 Å, 4 Ge at 2.70 Å
Ge ×8 at 0.3344 0.8344 0.5000; neighbours 10 Nb at 2.69–2.95 Å
Ge ×4 at 0.5000 0.5000 0.2500; neighbours 2 Ge at 2.56 Å, 8 Nb at 2.70 Å
Volume 131.7 Å³ per formula unit, formation energy -448 kJ/mol
Same arrangement of atoms: Ta5Ge3, Pu5Ir3, Mo5Ge3, Pr5Sn3

### Nb10Ge7
Space group P-1 (No. 2), 51 atoms in the conventional cell
Cell: a = 7.198 Å, b = 11.770 Å, c = 11.864 Å, α = 61.70 °, β = 87.50 °, γ = 88.45 °
Nb ×2 at 0.3416 0.1983 0.8708; neighbours 5 Ge at 2.59–3.23 Å, 10 Nb at 2.80–3.60 Å
Nb ×2 at 0.3751 0.9637 0.1403; neighbours 9 Nb at 2.72–3.53 Å, 5 Ge at 2.77–3.15 Å
Nb ×2 at 0.3116 0.8923 0.9547; neighbours 5 Ge at 2.70–3.11 Å, 10 Nb at 2.72–3.84 Å
Nb ×2 at 0.5452 0.8280 0.5230; neighbours 5 Ge at 2.64–2.83 Å, 8 Nb at 2.78–3.86 Å
Nb ×2 at 0.5859 0.6545 0.7925; neighbours 6 Ge at 2.55–3.16 Å, 7 Nb at 2.79–3.47 Å
Nb ×2 at 0.4935 0.5094 0.6721; neighbours 4 Ge at 2.63–2.75 Å, 9 Nb at 2.74–3.46 Å
Nb ×2 at 0.1907 0.9392 0.5680; neighbours 6 Ge at 2.63–2.93 Å, 7 Nb at 2.86–3.74 Å
Nb ×2 at 0.2396 0.4832 0.9025; neighbours 6 Ge at 2.54–2.94 Å, 8 Nb at 2.73–4.01 Å
Nb ×2 at 0.1554 0.5856 0.4573; neighbours 7 Ge at 2.73–3.02 Å, 6 Nb at 2.86–3.46 Å
Nb ×2 at 0.4056 0.6116 0.0472; neighbours 4 Ge at 2.65–2.72 Å, 9 Nb at 2.73–3.53 Å
Nb ×2 at 0.4434 0.3192 0.6057; neighbours 5 Ge at 2.72–2.98 Å, 9 Nb at 2.74–3.87 Å
Nb ×2 at 0.4416 0.0691 0.3092; neighbours 5 Ge at 2.68–2.94 Å, 8 Nb at 2.78–3.37 Å
Nb ×2 at 0.0282 0.7163 0.0366; neighbours 6 Ge at 2.70–3.16 Å, 7 Nb at 2.75–4.01 Å
Nb ×2 at 0.9925 0.1831 0.7676; neighbours 5 Ge at 2.57–2.65 Å, 8 Nb at 2.89–3.84 Å
Nb ×2 at 0.0459 0.0626 0.2311; neighbours 6 Ge at 2.68–3.19 Å, 7 Nb at 2.86–3.74 Å
Ge ×2 at 0.1430 0.4081 0.7110; neighbours 8 Nb at 2.65–2.97 Å
Ge ×2 at 0.2307 0.8441 0.3899; neighbours 8 Nb at 2.65–2.98 Å, 1 Ge at 2.72 Å
Ge ×2 at 0.2394 0.7615 0.8217; neighbours 1 Ge at 2.67 Å, 8 Nb at 2.72–2.94 Å
Ge ×2 at 0.1363 0.1736 0.3747; neighbours 6 Nb at 2.63–2.84 Å, 1 Ge at 2.66 Å
Ge ×2 at 0.1018 0.4606 0.1421; neighbours 5 Nb at 2.54–2.86 Å
Ge ×2 at 0.1822 0.3658 0.4292; neighbours 1 Ge at 2.66 Å, 6 Nb at 2.70–3.16 Å
Ge ×2 at 0.3093 0.7026 0.2074; neighbours 9 Nb at 2.60–2.87 Å
Ge ×2 at 0.2806 0.0789 0.7077; neighbours 9 Nb at 2.62–3.02 Å
Ge ×2 at 0.3092 0.2244 0.0760; neighbours 9 Nb at 2.59–3.11 Å
Ge ×2 at 0.7669 0.3193 0.3535; neighbours 6 Nb at 2.63–3.06 Å, 2 Ge at 2.67–2.72 Å
Ge ×1 at 0.0000 0.0000 0.0000; neighbours 12 Nb at 2.57–3.23 Å
Volume 294.7 Å³ per formula unit, formation energy -406 kJ/mol


## Crystal structures (±0.05 eV/atom)

### Nb3Ge
Space group Pm-3m (No. 221), 4 atoms in the conventional cell
Cell: a = 4.073 Å
Nb ×3 at 0.5000 0.5000 0.0000; neighbours 14 Nb at 2.88–4.07 Å, 4 Ge at 2.88 Å
Ge ×1 at 0.0000 0.0000 0.0000; neighbours 12 Nb at 2.88 Å
Volume 67.5 Å³ per formula unit, formation energy -0.264 eV/atom

### MgSnVO4
Space group P2/m (No. 10), 7 atoms in the conventional cell
Cell: a = 5.116 Å, b = 3.042 Å, c = 5.120 Å, β = 90.60 °
Mg ×1 at 0.0000 0.0000 0.5000; neighbours 6 O at 1.98–2.09 Å
V ×1 at 0.5000 0.0000 0.5000; neighbours 6 O at 2.20–2.26 Å
Sn ×1 at 0.0000 0.5000 0.0000; neighbours 6 O at 2.06–2.11 Å
O ×2 at 0.2083 0.0000 0.8282; neighbours 1 Mg at 1.98 Å, 2 Sn at 2.06 Å, 1 V at 2.26 Å
O ×2 at 0.7700 0.5000 0.6567; neighbours 2 Mg at 2.09 Å, 1 Sn at 2.11 Å, 2 V at 2.20 Å
Volume 79.7 Å³ per formula unit, formation energy -2.178 eV/atom

### Tm2TcAg
Space group Fm-3m (No. 225), 16 atoms in the conventional cell
Cell: a = 6.883 Å
Tm ×8 at 0.2500 0.7500 0.2500; neighbours 4 Ag at 2.98 Å, 4 Tc at 2.98 Å, 6 Tm at 3.44 Å
Tc ×4 at 0.0000 0.5000 0.5000; neighbours 8 Tm at 2.98 Å, 6 Ag at 3.44 Å
Ag ×4 at 0.5000 0.0000 0.0000; neighbours 8 Tm at 2.98 Å, 6 Tc at 3.44 Å
Volume 81.5 Å³ per formula unit, formation energy -0.133 eV/atom